Relaxed crystal structure (calculated, ±1.2 kcal/mol per atom)

CaSi3
Space group I4/mmm (No. 139), 32 atoms in the conventional cell
Cell: a = 7.206 Å, c = 11.277 Å
Ca ×4 at 0.5000 0.5000 0.3256; neighbours 12 Si at 3.11–3.28 Å, 5 Ca at 3.70–3.93 Å
Ca ×4 at 0.5000 0.0000 0.2500; neighbours 12 Si at 3.06–3.09 Å, 4 Ca at 3.70 Å
Si ×8 at 0.5000 0.8351 0.5000; neighbours 5 Si at 2.38–2.56 Å, 4 Ca at 3.06–3.11 Å
Si ×16 at 0.8133 0.8133 0.3937; neighbours 3 Si at 2.40–2.56 Å, 4 Ca at 3.09–3.28 Å
Volume 73.2 Å³ per formula unit, formation energy −11 kcal/mol